Crystal structures (calculated, ±3 kJ/mol per atom)

RbCaCl3
Space group Cm (No. 8), 10 atoms in the conventional cell
Cell: a = 7.534 Å, b = 7.538 Å, c = 5.328 Å, β = 90.02 °
Rb ×2 at 0.5024 0.5000 0.0057; neighbours 12 Cl at 3.73–3.81 Å
Ca ×2 at 1.0000 0.5000 0.5123; neighbours 6 Cl at 2.66 Å
Cl ×4 at 0.2504 0.7493 0.5154; neighbours 2 Ca at 2.66 Å, 4 Rb at 3.73–3.81 Å
Cl ×2 at 0.9978 0.5000 0.0128; neighbours 2 Ca at 2.66 Å, 4 Rb at 3.73–3.80 Å
Volume 151.3 Å³ per formula unit, formation energy -1247 kJ/mol

---

Sr4CaCl10
Space group Immm (No. 71), 30 atoms in the conventional cell
Cell: a = 4.867 Å, b = 6.876 Å, c = 24.252 Å
Sr ×4 at 0.0000 0.0000 0.5981; neighbours 8 Cl at 2.98–2.99 Å
Sr ×4 at 0.5000 0.5000 0.6989; neighbours 8 Cl at 2.98–3.00 Å
Ca ×2 at 0.5000 0.5000 0.5000; neighbours 8 Cl at 2.90–2.94 Å
Cl ×8 at 0.0000 0.2466 0.9031; neighbours 1 Ca at 2.90 Å, 3 Sr at 2.99 Å
Cl ×8 at 0.0000 0.2489 0.6993; neighbours 4 Sr at 2.98–3.00 Å
Cl ×4 at 0.0000 0.2598 0.5000; neighbours 2 Ca at 2.94 Å, 2 Sr at 2.98 Å
Volume 405.8 Å³ per formula unit, formation energy -4135 kJ/mol

---

TlCaCl3
Space group Cm (No. 8), 10 atoms in the conventional cell
Cell: a = 7.623 Å, b = 7.510 Å, c = 5.343 Å, β = 91.48 °
Ca ×2 at 0.4990 0.0000 0.5174; neighbours 6 Cl at 2.66–2.70 Å
Tl ×2 at 0.0640 0.0000 0.9476; neighbours 3 Cl at 3.15 Å
Cl ×4 at 0.7370 0.7408 0.5394; neighbours 2 Ca at 2.66–2.70 Å, 1 Tl at 3.15 Å
Cl ×2 at 0.4765 0.0000 0.0201; neighbours 2 Ca at 2.66–2.70 Å, 1 Tl at 3.16 Å
Volume 152.9 Å³ per formula unit, formation energy -995 kJ/mol